# Crystal structures of Er3Cu4Sn4 (calculated, ±7 kJ/mol)

a) Immm, 218.0 Å³ per formula unit, energy above the lowest 0.1 kJ/mol
   Er: 6 Sn at 3.00–3.12 Å, 8 Cu at 3.56 Å, 6 Er at 3.93–4.38 Å
   Er: 6 Cu at 3.11–3.14 Å, 8 Sn at 3.11–3.65 Å, 5 Er at 3.80–4.38 Å
   Cu: 4 Sn at 2.59–2.69 Å, 3 Cu at 2.61–3.27 Å, 5 Er at 3.11–3.56 Å
   Sn: 6 Cu at 2.63–2.69 Å, 5 Er at 3.11–3.65 Å
   Sn: 2 Cu at 2.59 Å, 1 Sn at 2.78 Å, 6 Er at 3.00–3.22 Å
b) C2/m, 217.9 Å³ per formula unit, energy above the lowest 0.0 kJ/mol
   Er: 6 Sn at 3.00–3.12 Å, 8 Cu at 3.48–3.63 Å, 6 Er at 3.87–4.38 Å
   Er: 6 Cu at 3.08–3.20 Å, 8 Sn at 3.11–3.75 Å, 5 Er at 3.80–4.38 Å
   Cu: 4 Sn at 2.58–2.71 Å, 1 Cu at 2.61 Å, 5 Er at 3.08–3.48 Å
   Cu: 4 Sn at 2.59–2.67 Å, 3 Cu at 2.61–3.14 Å, 5 Er at 3.08–3.63 Å
   Sn: 6 Cu at 2.61–2.71 Å, 5 Er at 3.11–3.75 Å
   Sn: 2 Cu at 2.58 Å, 1 Sn at 2.78 Å, 6 Er at 3.00–3.23 Å


# Crystal structures of Er3In (±7 meV/atom)

A) P6_3/mmc, 107.3 Å³ per formula unit, energy above the lowest 0 meV/atom; a = 6.739 Å, c = 5.457 Å
   Er (0.170, 0.340, 0.250): 12 Er at 3.30–4.72 Å, 4 In at 3.33–3.37 Å
   In (0.333, 0.667, 0.750): 12 Er at 3.33–3.37 Å
B) Pm-3m, 106.9 Å³ per formula unit, energy above the lowest 0 meV/atom; a = 4.746 Å
   Er (0.500, 0.000, 0.500): 8 Er at 3.36 Å, 4 In at 3.36 Å
   In (0.000, 0.000, 0.000): 12 Er at 3.36 Å


# Crystal structures of Er3Ru2 (±0.8 kcal/mol)

A) P1, 109.0 Å³ per formula unit, relative energy 1.5 kcal/mol; a = 7.530 Å, b = 8.157 Å, c = 9.003 Å, α = 116.8 °, β = 114.7 °, γ = 90.1 °
   Er: 5 to 8 Ru at 2.68–4.18 Å, 10 to 12 Er at 3.25–4.54 Å
   Ru: 0 to 2 Ru at 2.50–2.52 Å, 9 to 12 Er at 2.68–4.18 Å
B) P6_3/m, 112.6 Å³ per formula unit, relative energy 0.0 kcal/mol; a = 7.488 Å, c = 4.639 Å
   Er: 5 Ru at 2.88–3.07 Å, 12 Er at 3.44–4.64 Å
   Ru: 6 to 9 Er at 2.88–3.07 Å, 0 to 2 Ru at 2.32 Å


# Crystal structures of Er4Zr3O12 (±3 kcal/mol)

a) P-1, 245.6 Å³ per formula unit, energy above the lowest 0.0 kcal/mol
   Er: 7 O at 2.20–2.51 Å
   Zr: 6 to 7 O at 2.05–2.98 Å
   O: 1 to 3 Zr at 2.05–2.98 Å, 1 to 3 Er at 2.20–2.51 Å

b) P-1, 243.9 Å³ per formula unit, energy above the lowest 2.0 kcal/mol
   Er: 7 O at 2.17–2.59 Å
   Zr: 6 to 7 O at 2.06–2.83 Å
   O: 1 to 3 Zr at 2.06–2.83 Å, 1 to 3 Er at 2.17–2.59 Å


# Crystal structures of Er5Ir3 (±7 meV/atom)

A) P6_3/mcm, 176.3 Å³ per formula unit, energy above the lowest 33 meV/atom; a = 8.187 Å, c = 6.075 Å
   Er (0.667, 0.333, 0.500): 6 Ir at 2.95 Å, 8 Er at 3.04–3.44 Å
   Er (0.742, 0.742, 0.250): 5 Ir at 2.82–3.23 Å, 10 Er at 3.44–3.70 Å
   Ir (0.391, 0.391, 0.250): 9 Er at 2.82–3.23 Å, 2 Ir at 3.52 Å
B) P4/ncc, 178.6 Å³ per formula unit, energy above the lowest 0 meV/atom; a = 10.735 Å, c = 6.199 Å; origin choice 2
   Er (0.750, 0.250, 0.000): 4 Ir at 2.81 Å, 10 Er at 3.10–3.99 Å
   Er (0.837, 0.541, 0.872): 5 Ir at 2.86–3.07 Å, 10 Er at 3.35–3.99 Å
   Ir (0.250, 0.250, 0.882): 8 Er at 2.87–2.90 Å, 2 Ir at 3.10 Å
   Ir (0.904, 0.404, 0.250): 8 Er at 2.81–3.07 Å


# Crystal structures of Er5Sb3

1) P6_3/mcm, 206.7 Å³ per formula unit, energy above the lowest 0 meV/atom
   Er: 5 Sb at 3.00–3.34 Å, 10 Er at 3.72–3.77 Å
   Er: 8 Er at 3.09–3.72 Å, 6 Sb at 3.12 Å
   Sb: 9 Er at 3.00–3.34 Å

2) Pnma, 211.3 Å³ per formula unit, energy above the lowest 7 meV/atom
   Er: 6 Sb at 3.00–3.38 Å, 12 Er at 3.42–4.58 Å
   Er: 5 Sb at 2.96–3.45 Å, 10 Er at 3.26–4.43 Å
   Er: 5 Sb at 2.96–3.25 Å, 12 Er at 3.37–4.58 Å
   Er: 5 Sb at 3.04–3.11 Å, 10 Er at 3.26–4.59 Å
   Sb: 8 Er at 2.96–3.38 Å
   Sb: 9 Er at 3.09–3.45 Å